# Crystal structures (calculated, ±5 kJ/mol per atom)

Sn4As3
Space group R-3m (No. 166), 21 atoms in the conventional cell
Cell: a = 4.067 Å, c = 35.910 Å
Sn ×6 at 0.6667 0.3333 0.9693; neighbours 3 As at 2.75 Å, 3 Sn at 3.22 Å
Sn ×6 at 0.0000 0.0000 0.7888; neighbours 6 As at 2.84–3.00 Å
As ×6 at 0.3333 0.6667 0.7369; neighbours 6 Sn at 2.75–3.00 Å
As ×3 at 0.6667 0.3333 0.8333; neighbours 6 Sn at 2.84 Å
Volume 171.5 Å³ per formula unit, formation energy -60 kJ/mol

Sr14Sn3As12
Space group R3 (No. 146), 87 atoms in the conventional cell
Cell: a = 13.016 Å, c = 17.204 Å
Sr ×9 at 0.1175 0.7385 0.1521; neighbours 6 As at 3.10–3.52 Å, 10 Sr at 3.61–4.80 Å, 1 Sn at 4.00 Å
Sr ×9 at 0.1441 0.4055 0.3923; neighbours 6 As at 3.08–3.56 Å, 2 Sn at 3.59–3.63 Å, 9 Sr at 3.64–4.80 Å
Sr ×9 at 0.6248 0.7351 0.9108; neighbours 6 As at 3.07–3.52 Å, 9 Sr at 3.57–4.58 Å
Sr ×9 at 0.9529 0.5494 0.3132; neighbours 6 As at 3.15–3.45 Å, 2 Sn at 3.38–4.17 Å, 7 Sr at 3.61–4.71 Å
Sr ×3 at 0.3333 0.6667 0.8539; neighbours 6 As at 3.23–3.29 Å, 1 Sn at 3.23 Å, 7 Sr at 3.57–4.42 Å
Sr ×3 at 0.3333 0.6667 0.0685; neighbours 6 As at 3.11–3.44 Å, 1 Sn at 3.58 Å, 10 Sr at 3.67–4.64 Å
Sn ×3 at 0.3333 0.6667 0.6663; neighbours 3 As at 2.65 Å, 1 Sn at 2.81 Å, 4 Sr at 3.23–3.38 Å
Sn ×3 at 0.3333 0.6667 0.5030; neighbours 3 As at 2.61 Å, 1 Sn at 2.81 Å, 6 Sr at 3.59–4.17 Å
Sn ×3 at 0.3333 0.6667 0.2766; neighbours 3 As at 2.76 Å, 7 Sr at 3.58–4.00 Å
As ×9 at 0.1231 0.5040 0.2065; neighbours 1 Sn at 2.76 Å, 7 Sr at 3.11–3.50 Å
As ×9 at 0.4968 0.8842 0.4719; neighbours 1 Sn at 2.61 Å, 6 Sr at 3.07–3.41 Å
As ×9 at 0.3760 0.4936 0.9668; neighbours 8 Sr at 3.11–3.52 Å
As ×9 at 0.1662 0.9628 0.0594; neighbours 1 Sn at 2.65 Å, 7 Sr at 3.10–3.56 Å
Volume 841.4 Å³ per formula unit, formation energy -3315 kJ/mol

ZnSnAs2
Space group I-42d (No. 122), 16 atoms in the conventional cell
Cell: a = 5.832 Å, c = 11.704 Å
Zn ×4 at 0.5000 0.5000 0.5000; neighbours 4 As at 2.46 Å
Sn ×4 at 0.5000 0.5000 0.0000; neighbours 4 As at 2.60 Å
As ×8 at 0.7295 0.7500 0.6250; neighbours 2 Zn at 2.46 Å, 2 Sn at 2.60 Å
Volume 99.5 Å³ per formula unit, formation energy -100 kJ/mol
Same arrangement of atoms: MnGeP2, AgGaTe2, BeSiAs2, LiInTe2

ZnSnAs2
Space group P-4m2 (No. 115), 4 atoms in the conventional cell
Cell: a = 4.137 Å, c = 5.805 Å
Zn ×1 at 0.0000 0.0000 0.5000; neighbours 4 As at 2.45 Å
Sn ×1 at 0.5000 0.5000 0.0000; neighbours 4 As at 2.61 Å
As ×2 at 0.0000 0.5000 0.7269; neighbours 2 Zn at 2.45 Å, 2 Sn at 2.61 Å
Volume 99.3 Å³ per formula unit, formation energy -98 kJ/mol
Same arrangement of atoms: AlGaP2, ZnSnSb2, Cd2TeSe, InGaAs2

Zr5Sn3As
Space group P6_3/mcm (No. 193), 18 atoms in the conventional cell
Cell: a = 8.588 Å, c = 5.901 Å
Zr ×4 at 0.3333 0.6667 0.5000; neighbours 8 Zr at 2.95–3.54 Å, 6 Sn at 3.02 Å
Zr ×6 at 0.7386 0.0000 0.2500; neighbours 2 As at 2.69 Å, 5 Sn at 2.95–3.17 Å, 10 Zr at 3.54–3.89 Å
Sn ×6 at 0.3956 0.0000 0.2500; neighbours 9 Zr at 2.95–3.17 Å, 2 Sn at 3.45 Å
As ×2 at 0.0000 0.0000 0.5000; neighbours 6 Zr at 2.69 Å
Volume 188.5 Å³ per formula unit, formation energy -794 kJ/mol
Same arrangement of atoms: Zr5Sn3P, Zr5BSn3, Zr5SiPb3

Sr3As
Space group P-1 (No. 2), 8 atoms in the conventional cell
Cell: a = 6.487 Å, b = 6.717 Å, c = 8.164 Å, α = 69.80 °, β = 80.21 °, γ = 70.77 °
Sr ×2 at 0.1461 0.4535 0.7000; neighbours 3 As at 3.22–3.39 Å, 10 Sr at 3.78–4.79 Å
Sr ×2 at 0.3029 0.9457 0.3714; neighbours 3 As at 3.27–3.52 Å, 11 Sr at 3.78–4.79 Å
Sr ×2 at 0.2985 0.7782 0.9552; neighbours 2 As at 3.13–3.17 Å, 11 Sr at 3.70–4.85 Å
As ×2 at 0.6199 0.5756 0.6759; neighbours 8 Sr at 3.13–3.52 Å
Volume 157.3 Å³ per formula unit, formation energy -263 kJ/mol

Sr5As3
Space group P6_3/mcm (No. 193), 16 atoms in the conventional cell
Cell: a = 8.958 Å, c = 7.183 Å
Sr ×6 at 0.0000 0.2561 0.7500; neighbours 5 As at 3.08–3.79 Å, 10 Sr at 3.83–4.26 Å
Sr ×4 at 0.3333 0.6667 0.5000; neighbours 6 As at 3.30 Å, 8 Sr at 3.59–3.83 Å
As ×6 at 0.6091 0.0000 0.7500; neighbours 9 Sr at 3.08–3.79 Å
Volume 249.6 Å³ per formula unit, formation energy -941 kJ/mol
Same arrangement of atoms: Yb5Si3, Yb5As3, Ba5As3, Eu5As3

Sr2As
Space group I4/mmm (No. 139), 12 atoms in the conventional cell
Cell: a = 4.809 Å, c = 16.750 Å
Sr ×4 at 0.0000 0.0000 0.3189; neighbours 5 As at 3.11–3.49 Å, 12 Sr at 3.87–4.81 Å
Sr ×4 at 0.5000 0.0000 0.5000; neighbours 4 As at 3.28 Å, 12 Sr at 3.40–4.81 Å
As ×4 at 0.5000 0.5000 0.3666; neighbours 9 Sr at 3.11–3.49 Å
Volume 96.9 Å³ per formula unit, formation energy -289 kJ/mol
Same arrangement of atoms: Ba2As, Ba2Sb, Ti2Sb, Ba2Bi